# Relaxed crystal structures (calculated, ±3 kJ/mol per atom)

Mo2P3O12
Space group P2_1/c (No. 14), 68 atoms in the conventional cell
Cell: a = 8.769 Å, b = 9.032 Å, c = 12.341 Å, β = 91.01 °
Mo ×4 at 0.2442 0.0259 0.8917; neighbours 6 O at 1.73–2.05 Å
Mo ×4 at 0.7520 0.5260 0.9071; neighbours 6 O at 1.93–2.03 Å
P ×4 at 0.6008 0.8687 0.6353; neighbours 4 O at 1.51–1.59 Å
P ×4 at 0.0253 0.7523 0.0001; neighbours 4 O at 1.51–1.53 Å
P ×4 at 0.5945 0.8665 0.8721; neighbours 4 O at 1.50–1.59 Å
O ×4 at 0.8742 0.3499 0.5681; neighbours 1 P at 1.51 Å, 1 Mo at 1.97 Å
O ×4 at 0.3548 0.4189 0.7449; neighbours 2 P at 1.59 Å
O ×4 at 0.9293 0.8424 0.0771; neighbours 1 P at 1.52 Å, 1 Mo at 1.97 Å
O ×4 at 0.3035 0.4545 0.5525; neighbours 1 P at 1.51 Å, 1 Mo at 2.05 Å
O ×4 at 0.4267 0.8938 0.8833; neighbours 1 P at 1.50 Å, 1 Mo at 2.00 Å
O ×4 at 0.4348 0.5930 0.1148; neighbours 1 P at 1.51 Å, 1 Mo at 1.97 Å
O ×4 at 0.3785 0.2985 0.1206; neighbours 1 P at 1.51 Å, 1 Mo at 1.98 Å
O ×4 at 0.0738 0.3402 0.0780; neighbours 1 P at 1.53 Å, 1 Mo at 1.95 Å
O ×4 at 0.2118 0.4843 0.2534; neighbours 2 Mo at 1.73–2.01 Å
O ×4 at 0.8767 0.3517 0.9294; neighbours 1 P at 1.53 Å, 1 Mo at 1.93 Å
O ×4 at 0.6171 0.7973 0.1266; neighbours 1 P at 1.51 Å, 1 Mo at 2.02 Å
O ×4 at 0.2899 0.0430 0.4321; neighbours 1 P at 1.51 Å, 1 Mo at 2.03 Å
Volume 244.3 Å³ per formula unit, formation energy -3695 kJ/mol

Cu4Bi5S10
Space group C2/m (No. 12), 38 atoms in the conventional cell
Cell: a = 17.198 Å, b = 3.864 Å, c = 12.811 Å, β = 107.38 °
Cu ×4 at 0.0981 0.0000 0.5247; neighbours 4 S at 2.29–2.39 Å
Cu ×4 at 0.2874 0.0000 0.9428; neighbours 4 S at 2.27–2.45 Å
Bi ×4 at 0.0852 0.5000 0.7731; neighbours 7 S at 2.60–3.33 Å
Bi ×4 at 0.3019 0.5000 0.6629; neighbours 5 S at 2.60–3.08 Å
Bi ×2 at 0.5000 0.5000 0.0000; neighbours 6 S at 2.76–2.80 Å
S ×4 at 0.0159 0.0000 0.6365; neighbours 2 Cu at 2.29–2.39 Å, 2 Bi at 2.64 Å
S ×4 at 0.1526 0.0000 0.9710; neighbours 3 Cu at 2.31–2.45 Å, 3 Bi at 2.76–3.12 Å
S ×4 at 0.1649 0.5000 0.5060; neighbours 2 Cu at 2.30 Å, 3 Bi at 2.60–3.08 Å
S ×4 at 0.2387 0.0000 0.7573; neighbours 1 Cu at 2.27 Å, 4 Bi at 2.68–3.33 Å
S ×4 at 0.4544 0.0000 0.8352; neighbours 3 Bi at 2.60–2.80 Å
Volume 406.2 Å³ per formula unit, formation energy -535 kJ/mol


# Relaxed crystal structure (±0.03 eV per atom)

### CuFe2O4
Space group Imma (No. 74), 28 atoms in the conventional cell
Cell: a = 5.751 Å, b = 5.807 Å, c = 8.728 Å
Fe ×4 at 0.0000 0.5000 0.0000; neighbours 6 O at 1.99–2.05 Å
Fe ×4 at 0.0000 0.2500 0.6395; neighbours 4 O at 1.87–1.91 Å
Cu ×4 at 0.2500 0.7500 0.7500; neighbours 6 O at 1.97–2.31 Å
O ×8 at 0.5000 0.9818 0.7342; neighbours 2 Fe at 1.91–2.05 Å, 2 Cu at 1.97 Å
O ×8 at 0.7636 0.2500 0.9857; neighbours 3 Fe at 1.87–1.99 Å, 1 Cu at 2.31 Å
Volume 72.9 Å³ per formula unit, formation energy -10.07 eV per formula unit